Crystal structures (computed, ±5 kJ/mol per atom)

K3H2B5PO13
Space group P2/c (No. 13), 48 atoms in the conventional cell
Cell: a = 6.739 Å, b = 7.202 Å, c = 11.991 Å, β = 93.43 °
K ×4; neighbours 10 O at 2.64–3.48 Å
K ×2; neighbours 10 O at 2.71–3.11 Å
B ×4; neighbours 3 O at 1.36 Å
B ×4; neighbours 4 O at 1.45–1.48 Å
B ×2; neighbours 4 O at 1.45–1.48 Å
P ×2; neighbours 4 O at 1.50–1.58 Å
H ×4; neighbours 1 O at 0.97 Å
O ×2; neighbours 2 B at 1.48 Å, 2 K at 2.93 Å
O ×4; neighbours 2 B at 1.37–1.45 Å, 2 K at 2.85–2.92 Å
O ×4; neighbours 2 B at 1.46–1.48 Å, 2 K at 2.90–3.11 Å
O ×4; neighbours 2 B at 1.36–1.45 Å, 2 K at 2.68–2.82 Å
O ×4; neighbours 1 H at 0.97 Å, 1 B at 1.37 Å, 3 K at 2.93–3.48 Å
O ×4; neighbours 1 B at 1.47 Å, 1 P at 1.58 Å, 2 K at 2.72–2.95 Å
O ×4; neighbours 1 P at 1.50 Å, 3 K at 2.64–3.48 Å
Volume 290.5 Å³ per formula unit, formation energy -5527 kJ/mol

---

SrH28P11N9
Space group Pna2_1 (No. 33), 196 atoms in the conventional cell
Cell: a = 18.867 Å, b = 13.449 Å, c = 9.587 Å
Sr ×4; neighbours 8 N at 2.72–2.79 Å
P ×4; neighbours 2 P at 2.16 Å
P ×4; neighbours 2 P at 2.15–2.16 Å
P ×4; neighbours 3 P at 2.16–2.23 Å
P ×4; neighbours 3 P at 2.22–2.27 Å
P ×4; neighbours 3 P at 2.20–2.22 Å
P ×4; neighbours 3 P at 2.23 Å
P ×4; neighbours 3 P at 2.15–2.24 Å
P ×4; neighbours 3 P at 2.19–2.24 Å
P ×4; neighbours 3 P at 2.16–2.26 Å
P ×4; neighbours 3 P at 2.16–2.27 Å
P ×4; neighbours 1 H at 1.42 Å, 2 P at 2.20 Å
H ×4; neighbours 1 P at 1.42 Å
H ×4; neighbours 1 N at 1.02 Å
H ×4; neighbours 1 N at 1.02 Å
H ×4; neighbours 1 N at 1.01 Å
H ×4; neighbours 1 N at 1.02 Å
H ×4; neighbours 1 N at 1.02 Å
H ×4; neighbours 1 N at 1.02 Å
H ×4; neighbours 1 N at 1.02 Å
H ×4; neighbours 1 N at 1.02 Å
H ×4; neighbours 1 N at 1.02 Å
H ×4; neighbours 1 N at 1.02 Å
H ×4; neighbours 1 N at 1.02 Å
H ×4; neighbours 1 N at 1.02 Å
H ×4; neighbours 1 N at 1.02 Å
H ×4; neighbours 1 N at 1.02 Å
H ×4; neighbours 1 N at 1.02 Å
H ×4; neighbours 1 N at 1.01 Å
H ×4; neighbours 1 N at 1.02 Å
H ×4; neighbours 1 N at 1.02 Å
H ×4; neighbours 1 N at 1.02 Å
H ×4; neighbours 1 N at 1.02 Å
H ×4; neighbours 1 N at 1.02 Å
H ×4; neighbours 1 N at 1.02 Å
H ×4; neighbours 1 N at 1.02 Å
H ×4; neighbours 1 N at 1.02 Å
H ×4; neighbours 1 N at 1.02 Å
H ×4; neighbours 1 N at 1.02 Å
H ×4; neighbours 1 N at 1.02 Å
N ×4; neighbours 3 H at 1.01 Å, 1 Sr at 2.72 Å
N ×4; neighbours 3 H at 1.02 Å, 1 Sr at 2.73 Å
N ×4; neighbours 3 H at 1.02 Å, 1 Sr at 2.75 Å
N ×4; neighbours 3 H at 1.02 Å, 1 Sr at 2.76 Å
N ×4; neighbours 3 H at 1.02 Å, 1 Sr at 2.73 Å
N ×4; neighbours 3 H at 1.01 Å, 1 Sr at 2.79 Å
N ×4; neighbours 3 H at 1.02 Å, 1 Sr at 2.73 Å
N ×4; neighbours 3 H at 1.02 Å, 1 Sr at 2.72 Å
N ×4; neighbours 3 H at 1.02 Å
Volume 608.1 Å³ per formula unit, formation energy -1470 kJ/mol

---

Y2Co5Ni5
Space group Pmmm (No. 47), 12 atoms in the conventional cell
Cell: a = 3.930 Å, b = 4.931 Å, c = 8.460 Å
Y ×1; neighbours 6 Co at 2.83–2.88 Å, 12 Ni at 3.14–3.15 Å, 2 Y at 3.93 Å
Y ×1; neighbours 10 Co at 2.81–3.15 Å, 8 Ni at 3.14 Å, 2 Y at 3.93 Å
Co ×2; neighbours 5 Co at 2.38–2.88 Å, 4 Ni at 2.45 Å, 3 Y at 2.81–2.88 Å
Co ×2; neighbours 6 Ni at 2.41–2.43 Å, 3 Co at 2.78–2.88 Å, 3 Y at 2.83 Å
Co ×1; neighbours 4 Co at 2.38 Å, 4 Ni at 2.45 Å, 4 Y at 3.15 Å
Ni ×1; neighbours 4 Co at 2.41 Å, 4 Ni at 2.44 Å, 4 Y at 3.15 Å
Ni ×4; neighbours 5 Co at 2.43–2.45 Å, 3 Ni at 2.44–2.47 Å, 4 Y at 3.14 Å
Volume 164.0 Å³ per formula unit, formation energy -196 kJ/mol

---

YTa3O9
Space group Pnma (No. 62), 52 atoms in the conventional cell
Cell: a = 6.386 Å, b = 7.544 Å, c = 12.409 Å
Y ×4; neighbours 9 O at 2.35–2.56 Å
Ta ×4; neighbours 6 O at 1.96–1.99 Å
Ta ×8; neighbours 7 O at 1.92–2.21 Å
O ×8; neighbours 3 Ta at 1.99–2.13 Å
O ×4; neighbours 2 Ta at 1.98 Å, 1 Y at 2.36 Å
O ×8; neighbours 2 Ta at 1.94–2.07 Å, 1 Y at 2.35 Å
O ×4; neighbours 2 Ta at 1.97 Å, 1 Y at 2.54 Å
O ×4; neighbours 2 Ta at 1.92 Å, 1 Y at 2.56 Å
O ×8; neighbours 2 Ta at 1.96–2.21 Å, 2 Y at 2.35–2.47 Å
Volume 149.4 Å³ per formula unit, formation energy -4153 kJ/mol